## Relaxed crystal structures (computed, from a machine-learned potential, ±0.03 eV per atom)

### Mn3O5F
Space group Pmn2_1 (No. 31), 18 atoms in the conventional cell
Cell: a = 2.921 Å, b = 4.446 Å, c = 13.338 Å
Mn ×2 at 0.0000 0.2228 0.9993
Mn ×2 at 0.0000 0.2801 0.3393
Mn ×2 at 0.0000 0.2787 0.6597
O ×2 at 0.5000 0.4540 0.2695
O ×2 at 0.5000 0.4676 0.6001
O ×2 at 0.5000 0.4179 0.9352
O ×2 at 0.0000 0.9632 0.5649
O ×2 at 0.0000 0.9218 0.8990
F ×2 at 0.0000 0.9528 0.2329
Volume 86.6 Å³ per formula unit, formation energy -17.72 eV per formula unit

### Mn6O5F7
Space group P1 (No. 1), 18 atoms in the conventional cell
Cell: a = 4.661 Å, b = 5.643 Å, c = 7.626 Å, α = 86.03 °, β = 88.86 °, γ = 85.70 °
Mn ×1 at 0.5134 0.4784 0.9998
Mn ×1 at 0.5168 0.8481 0.6776
Mn ×1 at 0.4903 0.1792 0.3269
Mn ×1 at 0.9935 0.3248 0.6697
Mn ×1 at 0.0344 0.6666 0.3344
Mn ×1 at 0.9580 0.9934 0.9936
O ×1 at 0.7870 0.0293 0.7756
O ×1 at 0.6986 0.1968 0.1035
O ×1 at 0.7052 0.5410 0.7741
O ×1 at 0.2997 0.1359 0.5607
O ×1 at 0.3212 0.4516 0.2193
F ×1 at 0.8105 0.3824 0.4465
F ×1 at 0.7854 0.6995 0.1085
F ×1 at 0.6992 0.8905 0.4204
F ×1 at 0.2743 0.7751 0.9146
F ×1 at 0.2276 0.6531 0.5795
F ×1 at 0.1866 0.9710 0.2072
F ×1 at 0.1981 0.2832 0.8881
Volume 199.5 Å³ per formula unit, formation energy -43.51 eV per formula unit

### Mn3O5F
Space group P1 (No. 1), 18 atoms in the conventional cell
Cell: a = 4.467 Å, b = 5.329 Å, c = 7.330 Å, α = 85.13 °, β = 89.36 °, γ = 89.21 °
Mn ×1 at 0.4949 0.5101 0.9983
Mn ×1 at 0.4778 0.1601 0.3401
Mn ×1 at 0.5029 0.8337 0.6624
Mn ×1 at 0.0115 0.6791 0.3289
Mn ×1 at 0.0119 0.3368 0.6808
Mn ×1 at 0.0053 0.9820 0.9895
O ×1 at 0.1992 0.6313 0.5648
O ×1 at 0.1847 0.9556 0.2210
O ×1 at 0.1893 0.2925 0.9020
O ×1 at 0.3023 0.7983 0.8920
O ×1 at 0.3046 0.4639 0.2319
O ×1 at 0.2995 0.1301 0.5736
O ×1 at 0.6949 0.8717 0.4350
O ×1 at 0.6952 0.5404 0.7686
O ×1 at 0.8010 0.0424 0.7697
O ×1 at 0.8077 0.7014 0.1014
F ×1 at 0.7002 0.1959 0.1018
F ×1 at 0.8170 0.3747 0.4383
Volume 86.9 Å³ per formula unit, formation energy -17.68 eV per formula unit

### MnOF
Space group Pmn2_1 (No. 31), 18 atoms in the conventional cell
Cell: a = 9.422 Å, b = 4.479 Å, c = 4.506 Å
Mn ×4 at 0.6672 0.2780 0.0186
Mn ×2 at 0.0000 0.2278 0.9506
O ×4 at 0.1733 0.4248 0.8078
O ×2 at 0.0000 0.9061 0.6941
F ×2 at 0.5000 0.4948 0.7750
F ×4 at 0.6585 0.9748 0.7138
Volume 31.7 Å³ per formula unit, formation energy -7.03 eV per formula unit

### Mn2O3F
Space group Imma (No. 74), 24 atoms in the conventional cell
Cell: a = 5.880 Å, b = 6.204 Å, c = 6.453 Å
Mn ×4 at 0.5000 0.2500 0.2243
Mn ×4 at 0.7500 0.7500 0.2500
O ×4 at 0.5000 0.2500 0.9382
O ×8 at 0.7500 0.4421 0.2500
F ×4 at 0.5000 0.7500 0.4759
Volume 58.8 Å³ per formula unit, formation energy -12.41 eV per formula unit

### Mn6OF11
Space group P-1 (No. 2), 36 atoms in the conventional cell
Cell: a = 5.266 Å, b = 5.768 Å, c = 14.627 Å, α = 90.88 °, β = 90.23 °, γ = 90.93 °
Mn ×2 at 0.2785 0.3612 0.0004
Mn ×2 at 0.7456 0.1597 0.1604
Mn ×2 at 0.2466 0.3175 0.3294
Mn ×2 at 0.7511 0.1749 0.5005
Mn ×2 at 0.2504 0.3320 0.6705
Mn ×2 at 0.7526 0.1888 0.8418
O ×2 at 0.5648 0.4093 0.9283
F ×2 at 0.5809 0.3815 0.2547
F ×2 at 0.9597 0.3708 0.0716
F ×2 at 0.5803 0.3984 0.5929
F ×2 at 0.9218 0.3944 0.4079
F ×2 at 0.9230 0.4071 0.7474
F ×2 at 0.5908 0.9004 0.9133
F ×2 at 0.5813 0.8960 0.5766
F ×2 at 0.5726 0.8889 0.2401
F ×2 at 0.8910 0.8576 0.0839
F ×2 at 0.9204 0.8958 0.4222
F ×2 at 0.9275 0.9122 0.7632
Volume 222.1 Å³ per formula unit, formation energy -51.82 eV per formula unit